Crystal structure (calculated, machine-learned potential, ±0.05 eV per atom)

### Ba5LaSi6
Space group Pnma (No. 62), 48 atoms in the conventional cell
Cell: a = 17.129 Å, b = 4.827 Å, c = 17.778 Å
Ba ×4; neighbours 6 Si at 3.43–3.49 Å, 1 La at 3.83 Å, 10 Ba at 4.13–4.83 Å
Ba ×4; neighbours 6 Si at 3.46–3.80 Å, 1 La at 3.80 Å, 10 Ba at 4.13–4.83 Å
Ba ×4; neighbours 7 Si at 3.35–3.48 Å, 1 La at 3.81 Å, 9 Ba at 4.03–4.83 Å
Ba ×4; neighbours 6 Si at 3.42–3.81 Å, 1 La at 3.86 Å, 10 Ba at 4.10–4.83 Å
Ba ×4; neighbours 7 Si at 3.34–3.49 Å, 1 La at 3.78 Å, 9 Ba at 4.03–4.83 Å
La ×4; neighbours 10 Si at 3.16–3.22 Å, 5 Ba at 3.78–3.86 Å, 2 La at 4.83 Å
Si ×4; neighbours 1 Si at 2.41 Å, 8 Ba at 3.38–3.81 Å
Si ×4; neighbours 2 Si at 2.43 Å, 2 La at 3.21 Å, 5 Ba at 3.42–3.49 Å
Si ×4; neighbours 3 Si at 2.41–2.43 Å, 2 La at 3.19 Å, 4 Ba at 3.34 Å
Si ×4; neighbours 2 Si at 2.41–2.47 Å, 2 La at 3.22 Å, 5 Ba at 3.43–3.48 Å
Si ×4; neighbours 2 Si at 2.47 Å, 2 La at 3.17 Å, 5 Ba at 3.46–3.54 Å
Si ×4; neighbours 2 Si at 2.44–2.48 Å, 2 La at 3.16 Å, 5 Ba at 3.40–3.53 Å
Volume 367.5 Å³ per formula unit, formation energy −6.50 eV per formula unit